## Relaxed crystal structure (computed, ±0.04 eV/atom)

### ErPaO4
Space group I4_1/amd (No. 141), 24 atoms in the conventional cell, origin choice 2
Cell: a = 5.325 Å, c = 10.649 Å
Er ×4 at 0.5000 0.7500 0.3750
Pa ×4 at 0.0000 0.2500 0.3750
O ×16 at 0.2500 0.0081 0.2500
Volume 75.5 Å³ per formula unit, formation energy -4.090 eV/atom
Same arrangement of atoms: TbCeO4, EuPaO4, YbPaO4, YPaO4

---

## Relaxed crystal structures (±0.05 eV per atom)

Tm3Cu4Ge4
Space group Immm (No. 71), 22 atoms in the conventional cell
Cell: a = 4.126 Å, b = 6.570 Å, c = 13.661 Å
Tm ×4 at 0.0000 0.0000 0.6298
Tm ×2 at 0.5000 0.0000 0.0000
Cu ×8 at 0.5000 0.3091 0.6699
Ge ×4 at 0.5000 0.0000 0.7835
Ge ×4 at 0.0000 0.6917 0.0000
Volume 185.2 Å³ per formula unit, formation energy -7.79 eV per formula unit

LiY2Cd
Space group P4/mmm (No. 123), 4 atoms in the conventional cell
Cell: a = 5.199 Å, c = 3.756 Å
Li ×1 at 0.0000 0.0000 0.0000
Y ×2 at 0.0000 0.5000 0.5000
Cd ×1 at 0.5000 0.5000 0.0000
Volume 101.5 Å³ per formula unit, formation energy -0.63 eV per formula unit

YHoCd2
Space group Fm-3m (No. 225), 16 atoms in the conventional cell
Cell: a = 7.389 Å
Y ×4 at 0.5000 0.5000 0.5000
Ho ×4 at 0.5000 0.0000 0.5000
Cd ×8 at 0.2500 0.2500 0.2500
Volume 100.9 Å³ per formula unit, formation energy -1.48 eV per formula unit